Relaxed crystal structures (computed, ±0.7 kcal/mol per atom)

Na6MgSi4Ge3S2O24
Space group P1 (No. 1), 120 atoms in the conventional cell
Cell: a = 8.575 Å, b = 8.636 Å, c = 21.423 Å, α = 88.30 °, β = 88.93 °, γ = 60.24 °
Na: neighbours 6 to 9 O at 2.18–3.02 Å
Mg: neighbours 6 O at 1.93–2.43 Å
Si: neighbours 4 O at 1.56–1.67 Å
Ge: neighbours 5 to 6 O at 1.73–2.20 Å
S: neighbours 4 O at 1.44–1.51 Å
O: neighbours 0 to 1 S at 1.44–1.51 Å, 0 to 1 Mg at 1.93–2.43 Å, 0 to 3 Na at 2.18–3.02 Å, 0 to 1 Si at 1.56–1.67 Å, 0 to 1 Ge at 1.73–2.20 Å
Volume 458.9 Å³ per formula unit, formation energy -2150 kcal/mol

Na14Mg2Si9Ge6S3O48
Space group P1 (No. 1), 246 atoms in the conventional cell
Cell: a = 8.753 Å, b = 14.922 Å, c = 21.401 Å, α = 90.33 °, β = 90.67 °, γ = 90.02 °
Na: neighbours 6 to 9 O at 2.19–3.05 Å
Mg: neighbours 6 O at 1.94–2.33 Å
Si: neighbours 4 O at 1.57–1.69 Å
Ge: neighbours 4 to 6 O at 1.73–2.21 Å
S: neighbours 4 O at 1.45–1.53 Å
O: neighbours 0 to 1 Si at 1.57–1.69 Å, 0 to 1 Ge at 1.73–2.21 Å, 0 to 4 Na at 2.19–3.05 Å, 0 to 1 S at 1.45–1.53 Å, 0 to 1 Mg at 1.94–2.33 Å
Volume 931.7 Å³ per formula unit, formation energy -4551 kcal/mol

Na2MgSi2Ge3S4O24
Space group P1 (No. 1), 108 atoms in the conventional cell
Cell: a = 8.167 Å, b = 8.225 Å, c = 21.882 Å, α = 92.33 °, β = 90.67 °, γ = 119.42 °
Na: neighbours 6 to 8 O at 2.17–3.01 Å
Mg: neighbours 6 O at 1.88–2.22 Å
Si: neighbours 4 O at 1.56–1.66 Å
Ge: neighbours 5 to 6 O at 1.70–2.23 Å
S: neighbours 4 O at 1.42–1.53 Å
O: neighbours 0 to 1 S at 1.42–1.53 Å, 0 to 1 Ge at 1.70–2.23 Å, 0 to 2 Na at 2.17–3.01 Å, 0 to 1 Si at 1.56–1.66 Å, 0 to 1 Mg at 1.88–2.22 Å
Volume 426.1 Å³ per formula unit, formation energy -1682 kcal/mol

Na14Mg6Si5Ge2S7O48
Space group P1 (No. 1), 246 atoms in the conventional cell
Cell: a = 8.921 Å, b = 15.092 Å, c = 21.860 Å, α = 89.40 °, β = 89.87 °, γ = 89.55 °
Na: neighbours 5 to 9 O at 2.18–3.05 Å
Mg: neighbours 5 to 6 O at 1.89–2.58 Å
Si: neighbours 4 O at 1.58–1.75 Å
Ge: neighbours 4 to 6 O at 1.70–2.14 Å
S: neighbours 4 O at 1.43–1.55 Å
O: neighbours 0 to 1 S at 1.43–1.55 Å, 0 to 1 Mg at 1.89–2.58 Å, 0 to 1 Si at 1.58–1.75 Å, 0 to 4 Na at 2.18–3.05 Å, 0 to 1 Ge at 1.70–2.14 Å
Volume 981.0 Å³ per formula unit, formation energy -4390 kcal/mol